# Polymorphs of CaTi2O5 (computed, machine-learned potential, ±5 kJ/mol)

A) Pmmn, 101.7 Å³ per formula unit, relative energy 0.0 kJ/mol
   Ca: 8 O at 2.38–2.57 Å
   Ti: 5 O at 1.70–2.04 Å
   O: 2 Ti at 1.90 Å, 2 Ca at 2.38 Å
   O: 3 Ti at 1.95–2.04 Å, 1 Ca at 2.57 Å
   O: 1 Ti at 1.70 Å, 2 Ca at 2.49 Å

B) Cmcm, 118.0 Å³ per formula unit, relative energy 66.3 kJ/mol
   Ca: 6 O at 2.25–2.51 Å
   Ti: 5 O at 1.67–2.00 Å
   O: 2 Ti at 1.96 Å, 2 Ca at 2.27 Å
   O: 3 Ti at 2.00 Å, 1 Ca at 2.51 Å
   O: 1 Ti at 1.67 Å, 1 Ca at 2.25 Å

---

# Polymorphs of CaTiP2O7 (±7 meV/atom)

a) P-1, 127.4 Å³ per formula unit, energy above the lowest 0 meV/atom; a = 6.476 Å, b = 6.555 Å, c = 6.595 Å, α = 83.7 °, β = 66.3 °, γ = 87.7 °
   Ca: 8 O at 2.34–2.77 Å
   Ti: 6 O at 2.16–2.30 Å
   P: 4 O at 1.50–1.62 Å
   O: 1 to 2 P at 1.50–1.62 Å, 0 to 2 Ti at 2.16–2.30 Å, 0 to 2 Ca at 2.34–2.77 Å

b) P2_1/c, 133.1 Å³ per formula unit, energy above the lowest 24 meV/atom; a = 7.412 Å, b = 8.833 Å, c = 9.110 Å, β = 116.8 °
   Ca: 7 O at 2.29–3.12 Å
   Ti: 6 O at 2.19–2.21 Å
   P: 4 O at 1.51–1.60 Å
   O: 1 to 2 P at 1.51–1.60 Å, 0 to 2 Ca at 2.29–3.12 Å, 0 to 2 Ti at 2.19–2.21 Å

---

# Polymorphs of Li4Co3Ti5O16

A) Cm, 270.8 Å³ per formula unit, relative energy 0 meV/atom
   Li: 4 O at 1.75–2.00 Å
   Ti: 6 O at 1.84–2.14 Å, 0 to 2 Co at 2.76 Å, 0 to 1 Ti at 2.84 Å
   Co: 6 O at 1.90–2.09 Å, 1 to 2 Ti at 2.76 Å
   O: 1 to 3 Ti at 1.84–2.14 Å, 1 Li at 1.75–2.00 Å, 0 to 2 Co at 1.90–2.09 Å
B) P1, 271.3 Å³ per formula unit, relative energy 12 meV/atom
   Li: 4 O at 1.75–2.00 Å
   Ti: 6 O at 1.80–2.19 Å, 0 to 2 Co at 2.76–2.80 Å, 0 to 1 Ti at 2.88 Å
   Co: 6 O at 1.88–2.13 Å, 1 Ti at 2.76–2.80 Å
   O: 1 Li at 1.75–2.00 Å, 1 to 3 Ti at 1.80–2.19 Å, 0 to 2 Co at 1.88–2.13 Å

---

# Polymorphs of MgCo4Ti2O8 (±2 kcal/mol)

a) Cm, 155.5 Å³ per formula unit, energy above the lowest 0.0 kcal/mol; a = 10.241 Å, b = 5.842 Å, c = 6.229 Å, β = 123.4 °
   Mg: 4 O at 1.87–2.04 Å
   Ti: 6 O at 1.92–2.15 Å
   Co: 4 to 6 O at 1.88–2.33 Å, 0 to 1 Co at 2.28 Å
   O: 1 to 2 Ti at 1.92–2.15 Å, 2 to 4 Co at 1.88–2.33 Å, 0 to 1 Mg at 1.87–2.04 Å
b) Imm2, 179.1 Å³ per formula unit, energy above the lowest 99.4 kcal/mol; a = 5.784 Å, b = 5.793 Å, c = 10.688 Å
   Mg: 4 O at 1.91–2.00 Å
   Ti: 5 O at 1.86–2.02 Å, 2 Co at 2.40 Å, 1 Ti at 2.79 Å
   Co: 4 to 5 O at 1.93–2.11 Å, 0 to 2 Ti at 2.40 Å
   O: 0 to 1 Mg at 1.91–2.00 Å, 0 to 2 Ti at 1.86–2.02 Å, 1 to 3 Co at 1.93–2.11 Å
c) C2/m, 156.1 Å³ per formula unit, energy above the lowest 11.2 kcal/mol; a = 10.183 Å, b = 5.819 Å, c = 6.217 Å, β = 122.1 °
   Mg: 6 O at 2.04–2.10 Å
   Ti: 6 O at 1.97–2.06 Å
   Co: 4 to 6 O at 1.83–2.30 Å
   O: 0 to 1 Mg at 2.04–2.10 Å, 1 to 2 Ti at 1.97–2.06 Å, 2 to 3 Co at 1.83–2.30 Å
d) C2/m, 154.8 Å³ per formula unit, energy above the lowest 10.9 kcal/mol; a = 10.093 Å, b = 5.863 Å, c = 6.231 Å, β = 122.9 °
   Mg: 6 O at 2.09–2.22 Å
   Ti: 6 O at 1.93–2.19 Å
   Co: 4 to 6 O at 1.84–2.18 Å
   O: 2 to 3 Co at 1.84–2.18 Å, 1 to 2 Ti at 1.93–2.19 Å, 0 to 1 Mg at 2.09–2.22 Å